## Lowest-energy products of mixtures of solids, 0 K (computed)

4 FeS + 2 Tl ⟶ Fe + Tl2Fe3S4
Formation energies (kJ/mol): FeS -89.69; Tl 0.00; Fe 0.00; Tl2Fe3S4 -379.29.
ΔE = 1×(0.00) + 1×(-379.29) − 4×(-89.69) − 2×(0.00) ≈ -21 ± 30 kJ/mol

B2S3 + CeS2: no products of lower energy found

LiCl + PCl3: no products of lower energy found
CdSe + ZnSe: no products of lower energy found
DyF3 + Ti: no products of lower energy found

LaF3 + Ni: no products of lower energy found
KBr + 2 PbBr2 -> KPb2Br5   -0.12 ± 0.06 eV
Cr2Se3 + ZrSe2: no products of lower energy found
MoS2 + Ga2S3: no products of lower energy found

BaBr2 + Nd: no products of lower energy found
USe3 + ThSe2: no products of lower energy found
MnCl2 + Nb: no products of lower energy found
NaCl + BaCl2: no products of lower energy found